# Crystal structures (calculated, machine-learned potential, ±0.04 eV/atom)

Nd3N2SeBr
Space group Pnma (No. 62), 28 atoms in the conventional cell
Cell: a = 13.116 Å, b = 4.056 Å, c = 12.268 Å
Nd ×4 at 0.4089 0.7500 0.3913; neighbours 1 N at 2.11 Å, 3 Se at 2.92–3.16 Å, 2 Br at 3.06 Å
Nd ×4 at 0.4760 0.2500 0.8828; neighbours 4 N at 2.30–2.55 Å, 2 Br at 3.54 Å, 2 Se at 3.57 Å
Nd ×4 at 0.8027 0.2500 0.3459; neighbours 3 N at 2.18–2.34 Å, 1 Se at 3.11 Å, 3 Br at 3.39–3.57 Å
Se ×4 at 0.0655 0.2500 0.1474; neighbours 6 Nd at 2.92–3.57 Å
Br ×4 at 0.2605 0.7500 0.9370; neighbours 7 Nd at 3.06–3.57 Å
N ×4 at 0.9483 0.2500 0.4320; neighbours 4 Nd at 2.18–2.34 Å
N ×4 at 0.1408 0.2500 0.7281; neighbours 4 Nd at 2.11–2.55 Å
Volume 163.2 Å³ per formula unit, formation energy -1.827 eV/atom

NBrO
Space group Pnma (No. 62), 12 atoms in the conventional cell
Cell: a = 7.516 Å, b = 5.510 Å, c = 6.191 Å
Br ×4 at 0.1723 0.2500 0.1204
N ×4 at 0.5022 0.2500 0.6960; neighbours 1 O at 1.11 Å
O ×4 at 0.5839 0.2500 0.8451; neighbours 1 N at 1.11 Å
Volume 64.1 Å³ per formula unit, formation energy 0.155 eV/atom

NBrO3
Space group P2_12_12_1 (No. 19), 20 atoms in the conventional cell
Cell: a = 3.963 Å, b = 6.679 Å, c = 11.860 Å
Br ×4 at 0.7283 0.4642 0.7646; neighbours 1 O at 1.86 Å
N ×4 at 0.6587 0.4852 0.5350; neighbours 3 O at 1.19–1.39 Å
O ×4 at 0.6205 0.3945 0.0449; neighbours 1 N at 1.19 Å
O ×4 at 0.9747 0.6094 0.1298; neighbours 1 N at 1.39 Å, 1 Br at 1.86 Å
O ×4 at 0.9820 0.5736 0.9499; neighbours 1 N at 1.22 Å
Volume 78.5 Å³ per formula unit, formation energy -0.048 eV/atom

NBrO
Space group P2_1/c (No. 14), 12 atoms in the conventional cell
Cell: a = 5.848 Å, b = 6.680 Å, c = 8.195 Å, β = 123.84 °
Br ×4 at 0.6966 0.6611 0.4005; neighbours 1 N at 2.27 Å
N ×4 at 0.7264 0.2088 0.1550; neighbours 1 O at 1.11 Å, 1 Br at 2.27 Å
O ×4 at 0.7436 0.3493 0.0893; neighbours 1 N at 1.11 Å
Volume 66.5 Å³ per formula unit, formation energy 0.167 eV/atom

OsN5Br3O
Space group P1 (No. 1), 10 atoms in the conventional cell
Cell: a = 5.567 Å, b = 6.291 Å, c = 6.432 Å, α = 63.14 °, β = 78.98 °, γ = 74.96 °
Os ×1 at 0.0530 0.9580 0.0140; neighbours 5 N at 1.80–2.23 Å, 3 Br at 2.49–3.24 Å
Br ×1 at 0.2179 0.5200 0.1081; neighbours 1 Os at 2.49 Å
Br ×1 at 0.5803 0.7033 0.2956; neighbours 2 N at 1.75–2.01 Å, 1 Os at 3.24 Å
Br ×1 at 0.9994 0.9768 0.5738; neighbours 2 N at 1.74–1.77 Å, 1 Os at 2.85 Å
N ×1 at 0.9004 0.2733 0.9094; neighbours 1 O at 1.15 Å, 1 Os at 1.80 Å
N ×1 at 0.7833 0.9284 0.8173; neighbours 1 Br at 1.74 Å, 1 Os at 2.23 Å
N ×1 at 0.3019 0.9824 0.1472; neighbours 1 Os at 1.83 Å, 1 Br at 2.01 Å
N ×1 at 0.8075 0.8478 0.2997; neighbours 1 Br at 1.75 Å, 1 Os at 2.03 Å
N ×1 at 0.2443 0.0151 0.6843; neighbours 1 Br at 1.77 Å, 1 Os at 2.10 Å
O ×1 at 0.7785 0.4619 0.8170; neighbours 1 N at 1.15 Å
Volume 193.4 Å³ per formula unit, formation energy 1.301 eV/atom

Pb4NBr3O16
Space group Cc (No. 9), 96 atoms in the conventional cell
Cell: a = 7.231 Å, b = 16.811 Å, c = 12.594 Å, β = 94.49 °
Pb ×4 at 0.5127 0.4599 0.3181; neighbours 8 O at 2.35–3.00 Å
Pb ×4 at 0.0416 0.1280 0.1087; neighbours 8 O at 2.24–3.04 Å
Pb ×4 at 0.4861 0.0525 0.2422; neighbours 7 O at 2.32–3.05 Å
Pb ×4 at 0.1168 0.1754 0.3920; neighbours 7 O at 2.29–2.95 Å
Br ×4 at 0.7979 0.3076 0.1765; neighbours 3 O at 1.64–1.68 Å
Br ×4 at 0.0518 0.3799 0.4737; neighbours 3 O at 1.64–1.69 Å
Br ×4 at 0.2942 0.3916 0.0792; neighbours 3 O at 1.64–1.66 Å
N ×4 at 0.1025 0.2503 0.9181; neighbours 3 O at 1.24–1.28 Å
O ×4 at 0.9932 0.2536 0.1976; neighbours 1 Br at 1.68 Å, 2 Pb at 2.43–2.86 Å
O ×4 at 0.8169 0.3707 0.2778; neighbours 1 Br at 1.66 Å, 1 Pb at 2.74 Å
O ×4 at 0.8392 0.3596 0.0706; neighbours 1 Br at 1.64 Å, 1 Pb at 2.72 Å
O ×4 at 0.8939 0.4292 0.5350; neighbours 1 Br at 1.65 Å, 2 Pb at 2.66–2.94 Å
O ×4 at 0.1975 0.3484 0.5761; neighbours 1 Br at 1.69 Å, 1 Pb at 2.52 Å
O ×4 at 0.1662 0.4478 0.4121; neighbours 1 Br at 1.64 Å, 2 Pb at 2.86–2.99 Å
O ×4 at 0.4333 0.4248 0.9903; neighbours 1 Br at 1.66 Å, 2 Pb at 2.53–3.00 Å
O ×4 at 0.2641 0.4711 0.1544; neighbours 1 Br at 1.66 Å, 2 Pb at 2.63–2.74 Å
O ×4 at 0.4265 0.3354 0.1600; neighbours 1 Br at 1.64 Å, 1 Pb at 2.92 Å
O ×4 at 0.1777 0.0129 0.1808; neighbours 3 Pb at 2.32–2.40 Å
O ×4 at 0.9501 0.0932 0.2702; neighbours 3 Pb at 2.26–2.36 Å
O ×4 at 0.2761 0.1570 0.2295; neighbours 3 Pb at 2.24–2.45 Å
O ×4 at 0.2542 0.0546 0.3673; neighbours 3 Pb at 2.29–2.41 Å
O ×4 at 0.6581 0.1970 0.3591; neighbours 1 N at 1.24 Å, 1 Pb at 3.05 Å
O ×4 at 0.4453 0.2796 0.4041; neighbours 1 N at 1.24 Å, 2 Pb at 2.95–3.04 Å
O ×4 at 0.7119 0.2735 0.4959; neighbours 1 N at 1.28 Å, 1 Pb at 2.56 Å
Volume 381.6 Å³ per formula unit, formation energy -0.182 eV/atom

SnNBr3O
Space group P-1 (No. 2), 12 atoms in the conventional cell
Cell: a = 4.431 Å, b = 8.430 Å, c = 8.555 Å, α = 94.55 °, β = 91.54 °, γ = 90.56 °
Sn ×2 at 0.7351 0.8836 0.8435; neighbours 6 Br at 2.62–3.60 Å
Br ×2 at 0.7364 0.6431 0.6296; neighbours 1 Sn at 2.62 Å
Br ×2 at 0.7323 0.2959 0.9891; neighbours 3 Sn at 3.01–3.60 Å
Br ×2 at 0.7463 0.9802 0.3197; neighbours 2 Sn at 2.82–2.99 Å
N ×2 at 0.3965 0.3459 0.7291; neighbours 1 O at 1.09 Å
O ×2 at 0.8069 0.5919 0.2350; neighbours 1 N at 1.09 Å
Volume 159.2 Å³ per formula unit, formation energy -0.317 eV/atom

UN2Br4O4
Space group P-1 (No. 2), 11 atoms in the conventional cell
Cell: a = 4.791 Å, b = 4.806 Å, c = 11.234 Å, α = 102.26 °, β = 96.12 °, γ = 96.42 °
U ×1 at 0.0000 0.0000 0.0000; neighbours 4 O at 1.79–2.17 Å, 2 Br at 3.00 Å
Br ×2 at 0.7771 0.1723 0.3763; neighbours 1 N at 1.98 Å
Br ×2 at 0.6291 0.4690 0.8518; neighbours 1 O at 1.80 Å, 1 U at 3.00 Å
N ×2 at 0.5886 0.1040 0.5180; neighbours 1 N at 1.20 Å, 1 Br at 1.98 Å
O ×2 at 0.2604 0.8578 0.9100; neighbours 1 U at 1.79 Å
O ×2 at 0.8953 0.2351 0.8600; neighbours 1 Br at 1.80 Å, 1 U at 2.17 Å
Volume 248.9 Å³ per formula unit, formation energy -0.732 eV/atom